## Crystal structures (computed, from a machine-learned potential, ±1.2 kcal/mol per atom)

### Ag2Ga
Space group P-62m (No. 189), 9 atoms in the conventional cell
Cell: a = 7.657 Å, c = 2.884 Å
Ga ×2 at 0.6667 0.3333 0.0000; neighbours 9 Ag at 2.67–2.84 Å, 2 Ga at 2.88 Å
Ga ×1 at 0.0000 0.0000 0.5000; neighbours 9 Ag at 2.74–2.77 Å, 2 Ga at 2.88 Å
Ag ×3 at 0.3046 0.0000 0.0000; neighbours 4 Ga at 2.67–2.74 Å, 8 Ag at 2.88–2.96 Å
Ag ×3 at 0.0000 0.6380 0.5000; neighbours 5 Ga at 2.77–2.84 Å, 8 Ag at 2.88–2.96 Å
Volume 48.8 Å³ per formula unit, formation energy -5 kcal/mol

---

### Li3Cu3P2O8
Space group P1 (No. 1), 32 atoms in the conventional cell
Cell: a = 5.385 Å, b = 6.154 Å, c = 10.010 Å, α = 89.94 °, β = 89.53 °, γ = 88.80 °
Li ×1 at 0.1664 0.9962 0.2522; neighbours 4 O at 1.93–2.09 Å
Li ×1 at 0.1489 0.0054 0.7500; neighbours 4 O at 1.92–2.04 Å
Li ×1 at 0.3344 0.2483 0.4990; neighbours 4 O at 1.94–1.97 Å
Li ×1 at 0.3241 0.2489 0.0045; neighbours 4 O at 1.91–2.02 Å
Li ×1 at 0.6821 0.2509 0.2568; neighbours 4 O at 1.95–2.02 Å
Li ×1 at 0.8543 0.5000 0.5063; neighbours 4 O at 1.95–2.04 Å
Cu ×1 at 0.6374 0.2363 0.7447; neighbours 4 O at 2.01–2.18 Å
Cu ×1 at 0.7842 0.5032 0.0059; neighbours 4 O at 1.98–2.31 Å
Cu ×1 at 0.6657 0.7233 0.2634; neighbours 4 O at 2.02–2.15 Å
Cu ×1 at 0.6342 0.7730 0.7587; neighbours 4 O at 2.00–2.16 Å
Cu ×1 at 0.3576 0.7566 0.5065; neighbours 4 O at 2.03–2.13 Å
Cu ×1 at 0.3502 0.7343 0.9985; neighbours 4 O at 2.06–2.23 Å
P ×1 at 0.8397 0.0105 0.0053; neighbours 4 O at 1.53 Å
P ×1 at 0.8420 0.0075 0.4953; neighbours 4 O at 1.53 Å
P ×1 at 0.1566 0.4975 0.7471; neighbours 4 O at 1.53–1.55 Å
P ×1 at 0.1794 0.4887 0.2529; neighbours 4 O at 1.54–1.55 Å
O ×1 at 0.8469 0.0035 0.3420; neighbours 1 P at 1.53 Å, 2 Li at 1.93 Å, 1 Cu at 2.15 Å
O ×1 at 0.1066 0.0180 0.5520; neighbours 1 P at 1.54 Å, 2 Li at 1.96–2.00 Å, 1 Cu at 2.13 Å
O ×1 at 0.8455 0.0075 0.8517; neighbours 1 P at 1.54 Å, 1 Li at 1.92 Å, 2 Cu at 2.08 Å
O ×1 at 0.1050 0.0136 0.0588; neighbours 1 P at 1.53 Å, 2 Li at 1.96 Å, 1 Cu at 2.23 Å
O ×1 at 0.6892 0.2103 0.5406; neighbours 1 P at 1.55 Å, 2 Li at 1.97–2.04 Å, 1 Cu at 2.07 Å
O ×1 at 0.6836 0.2067 0.0572; neighbours 1 P at 1.54 Å, 1 Cu at 1.98 Å, 2 Li at 2.02 Å
O ×1 at 0.2870 0.2956 0.8089; neighbours 1 P at 1.55 Å, 2 Li at 1.99–2.04 Å, 1 Cu at 2.01 Å
O ×1 at 0.3287 0.2895 0.3039; neighbours 1 P at 1.54 Å, 3 Li at 1.97–2.09 Å
O ×1 at 0.1741 0.4873 0.0995; neighbours 1 P at 1.54 Å, 1 Li at 1.91 Å, 2 Cu at 2.07–2.31 Å
O ×1 at 0.9139 0.4796 0.3113; neighbours 1 P at 1.54 Å, 2 Li at 1.98 Å, 1 Cu at 2.05 Å
O ×1 at 0.1774 0.4888 0.5939; neighbours 1 P at 1.54 Å, 2 Li at 1.94–1.95 Å, 1 Cu at 2.11 Å
O ×1 at 0.8834 0.5013 0.7913; neighbours 1 P at 1.53 Å, 3 Cu at 2.15–2.21 Å
O ×1 at 0.2977 0.7034 0.2990; neighbours 1 P at 1.55 Å, 1 Li at 1.98 Å, 2 Cu at 2.02–2.13 Å
O ×1 at 0.2774 0.7096 0.7957; neighbours 1 P at 1.55 Å, 1 Li at 1.99 Å, 2 Cu at 2.00–2.08 Å
O ×1 at 0.7212 0.7975 0.5479; neighbours 1 P at 1.55 Å, 1 Li at 2.00 Å, 2 Cu at 2.03–2.16 Å
O ×1 at 0.7053 0.8072 0.0566; neighbours 1 P at 1.54 Å, 3 Cu at 1.98–2.14 Å
Volume 165.8 Å³ per formula unit, formation energy -755 kcal/mol

---

### NaGaH8N4
Space group P2_1 (No. 4), 56 atoms in the conventional cell
Cell: a = 5.854 Å, b = 5.469 Å, c = 18.329 Å, β = 92.40 °
Na ×2 at 0.9235 0.7211 0.4498; neighbours 3 N at 2.30–2.49 Å
Na ×2 at 0.5766 0.2797 0.0502; neighbours 3 N at 2.30–2.49 Å
Ga ×2 at 0.4177 0.0045 0.4545; neighbours 4 N at 1.88–2.06 Å
Ga ×2 at 0.0823 0.9965 0.0455; neighbours 4 N at 1.88–2.06 Å
H ×2 at 0.5753 0.1139 0.3279; neighbours 1 N at 1.02 Å
H ×2 at 0.9249 0.8863 0.1721; neighbours 1 N at 1.02 Å
H ×2 at 0.7034 0.8798 0.1095; neighbours 1 N at 1.04 Å
H ×2 at 0.7967 0.1211 0.3905; neighbours 1 N at 1.04 Å
H ×2 at 0.6195 0.0761 0.5755; neighbours 1 N at 1.02 Å
H ×2 at 0.8806 0.9248 0.9245; neighbours 1 N at 1.02 Å
H ×2 at 0.8904 0.6528 0.1149; neighbours 1 N at 1.02 Å
H ×2 at 0.6095 0.3480 0.3849; neighbours 1 N at 1.02 Å
H ×2 at 0.1212 0.2460 0.4003; neighbours 1 N at 1.02 Å
H ×2 at 0.3789 0.7543 0.0993; neighbours 1 N at 1.02 Å
H ×2 at 0.8580 0.4994 0.6846; neighbours 1 N at 1.05 Å
H ×2 at 0.6417 0.4998 0.8153; neighbours 1 N at 1.05 Å
H ×2 at 0.4731 0.9076 0.7992
H ×2 at 0.0291 0.0910 0.7020
H ×2 at 0.4416 0.0350 0.8091
H ×2 at 0.0602 0.9636 0.6920
N ×2 at 0.6261 0.1632 0.3799; neighbours 3 H at 1.02–1.04 Å, 1 Ga at 2.06 Å
N ×2 at 0.8740 0.8376 0.1200; neighbours 3 H at 1.02–1.04 Å, 1 Ga at 2.06 Å
N ×2 at 0.1498 0.9801 0.2587; neighbours 1 H at 1.05 Å, 1 N at 1.25 Å
N ×2 at 0.3506 0.0181 0.2415; neighbours 1 H at 1.05 Å, 1 N at 1.25 Å
N ×2 at 0.1140 0.0771 0.4242; neighbours 1 H at 1.02 Å, 1 Ga at 1.88 Å, 2 Na at 2.30–2.46 Å
N ×2 at 0.3860 0.9239 0.0758; neighbours 1 H at 1.02 Å, 1 Ga at 1.88 Å, 2 Na at 2.30–2.46 Å
N ×2 at 0.4986 0.1680 0.5448; neighbours 1 H at 1.02 Å, 2 Ga at 1.90–1.92 Å, 1 Na at 2.49 Å
N ×2 at 0.0014 0.8329 0.9552; neighbours 1 H at 1.02 Å, 2 Ga at 1.90–1.92 Å, 1 Na at 2.49 Å
Volume 146.6 Å³ per formula unit, formation energy -55 kcal/mol

---

### ZnFeO2
Space group C2/m (No. 12), 32 atoms in the conventional cell
Cell: a = 15.179 Å, b = 2.950 Å, c = 9.691 Å, β = 128.77 °
Zn ×4 at 0.1818 0.5000 0.6966; neighbours 5 O at 2.07–2.14 Å
Zn ×4 at 0.9901 0.0000 0.6150; neighbours 4 O at 2.06–2.30 Å, 1 Zn at 2.43 Å
Fe ×4 at 0.8630 0.5000 0.0344; neighbours 6 O at 1.94–2.25 Å
Fe ×4 at 0.8484 0.0000 0.6827; neighbours 6 O at 2.01–2.28 Å
O ×4 at 0.6437 0.5000 0.1022; neighbours 3 Fe at 1.94–2.01 Å, 1 Zn at 2.09 Å
O ×4 at 0.0222 0.5000 0.2488; neighbours 3 Fe at 1.97–2.20 Å, 2 Zn at 2.06 Å
O ×4 at 0.8272 0.0000 0.1524; neighbours 3 Fe at 2.13–2.25 Å, 3 Zn at 2.14–2.22 Å
O ×4 at 0.2038 0.0000 0.5706; neighbours 3 Fe at 2.05–2.28 Å, 3 Zn at 2.07–2.30 Å
Volume 42.3 Å³ per formula unit, formation energy -129 kcal/mol

---

### Tl2CoSe2
Space group Cmmm (No. 65), 10 atoms in the conventional cell
Cell: a = 7.255 Å, b = 8.745 Å, c = 3.548 Å
Tl ×4 at 0.5000 0.1932 0.5000; neighbours 8 Se at 3.20–3.58 Å
Co ×2 at 0.0000 0.0000 0.5000; neighbours 4 Se at 2.37 Å
Se ×4 at 0.2157 0.0000 0.0000; neighbours 2 Co at 2.37 Å, 8 Tl at 3.20–3.58 Å
Volume 112.6 Å³ per formula unit, formation energy -30 kcal/mol

---

### CsFeCl4
Space group Pnma (No. 62), 24 atoms in the conventional cell
Cell: a = 11.562 Å, b = 6.981 Å, c = 9.281 Å
Cs ×4 at 0.6802 0.2500 0.8341; neighbours 12 Cl at 3.47–4.26 Å
Fe ×4 at 0.5685 0.2500 0.3036; neighbours 4 Cl at 2.19 Å
Cl ×8 at 0.4150 0.4972 0.8362; neighbours 1 Fe at 2.20 Å, 3 Cs at 3.52–3.70 Å
Cl ×4 at 0.8993 0.2500 0.0903; neighbours 1 Fe at 2.19 Å, 3 Cs at 3.47–4.26 Å
Cl ×4 at 0.2149 0.2500 0.0465; neighbours 1 Fe at 2.19 Å, 3 Cs at 3.56–3.86 Å
Volume 187.3 Å³ per formula unit, formation energy -218 kcal/mol

---

### Cu9H2P4O20
Space group P-1 (No. 2), 35 atoms in the conventional cell
Cell: a = 5.905 Å, b = 8.134 Å, c = 8.803 Å, α = 113.54 °, β = 102.54 °, γ = 94.46 °
Cu ×1 at 0.0000 0.0000 0.0000; neighbours 4 O at 1.93 Å
Cu ×2 at 0.8208 0.6016 0.9458; neighbours 5 O at 1.91–2.35 Å
Cu ×2 at 0.9715 0.6751 0.6410; neighbours 5 O at 1.93–2.17 Å
Cu ×2 at 0.5647 0.8219 0.7112; neighbours 5 O at 1.94–2.19 Å
Cu ×2 at 0.6815 0.7833 0.3198; neighbours 5 O at 1.93–2.33 Å
P ×2 at 0.8012 0.2471 0.5953; neighbours 4 O at 1.53 Å
P ×2 at 0.6622 0.2717 0.0304; neighbours 4 O at 1.53–1.55 Å
H ×2 at 0.8702 0.9552 0.6216; neighbours 1 O at 0.99 Å
O ×2 at 0.7781 0.8297 0.5655; neighbours 1 H at 0.99 Å, 3 Cu at 1.97–2.00 Å
O ×2 at 0.8354 0.7577 0.8325; neighbours 4 Cu at 1.91–1.95 Å
O ×2 at 0.8466 0.4327 0.0549; neighbours 1 P at 1.55 Å, 2 Cu at 1.96–2.01 Å
O ×2 at 0.6340 0.3267 0.7053; neighbours 1 P at 1.53 Å, 2 Cu at 1.93–2.35 Å
O ×2 at 0.7256 0.0902 0.9231; neighbours 1 P at 1.53 Å, 2 Cu at 1.93–2.19 Å
O ×2 at 0.6679 0.2873 0.2105; neighbours 1 P at 1.53 Å, 2 Cu at 1.97–2.17 Å
O ×2 at 0.6685 0.0935 0.4181; neighbours 1 P at 1.54 Å, 2 Cu at 1.94–2.33 Å
O ×2 at 0.5850 0.7166 0.0635; neighbours 1 P at 1.54 Å, 2 Cu at 1.99–2.03 Å
O ×2 at 0.9176 0.4018 0.5633; neighbours 1 P at 1.54 Å, 2 Cu at 1.93–2.02 Å
O ×2 at 0.9924 0.1751 0.6875; neighbours 1 P at 1.54 Å, 1 Cu at 1.95 Å
Volume 372.0 Å³ per formula unit, formation energy -1294 kcal/mol

---

### Sr3RhF12
Space group C2 (No. 5), 32 atoms in the conventional cell
Cell: a = 7.955 Å, b = 13.203 Å, c = 6.251 Å, β = 90.49 °
Sr ×2 at 0.5000 0.5108 0.5000; neighbours 8 F at 2.49–2.60 Å
Sr ×4 at 0.2751 0.7602 0.0014; neighbours 8 F at 2.31–2.66 Å
Rh ×2 at 0.5000 0.5000 0.0000; neighbours 8 F at 1.98 Å
F ×4 at 0.5005 0.2004 0.1532; neighbours 2 Sr at 2.52 Å
F ×4 at 0.4975 0.7833 0.7723; neighbours 2 Sr at 2.31 Å
F ×4 at 0.8566 0.0859 0.1826; neighbours 1 Rh at 1.98 Å, 2 Sr at 2.49–2.64 Å
F ×4 at 0.1420 0.9145 0.8141; neighbours 1 Rh at 1.98 Å, 2 Sr at 2.57–2.59 Å
F ×4 at 0.8576 0.9144 0.8114; neighbours 1 Rh at 1.98 Å, 2 Sr at 2.58–2.60 Å
F ×4 at 0.1437 0.0858 0.1849; neighbours 1 Rh at 1.98 Å, 2 Sr at 2.49–2.66 Å
Volume 328.3 Å³ per formula unit, formation energy -947 kcal/mol